Polymorphs of Na3Hg2 (calculated, machine-learned potential, ±0.8 kcal/mol)

a) P4_2/mnm, 133.6 Å³ per formula unit, energy above the lowest 6.1 kcal/mol; a = 8.711 Å, c = 7.043 Å
   Na (0.140, 0.140, 0.000): 6 Hg at 3.14–3.18 Å, 5 Na at 3.36–3.57 Å
   Na (0.312, 0.688, 0.000): 6 Hg at 3.06–3.16 Å, 4 Na at 3.17–3.57 Å
   Na (0.000, 0.500, 0.000): 6 Na at 3.17–3.52 Å, 4 Hg at 3.71 Å
   Hg (0.630, 0.630, 0.794): 2 Hg at 2.90–3.20 Å, 8 Na at 3.06–3.71 Å
b) P4_2/mnm, 134.6 Å³ per formula unit, energy above the lowest 0.0 kcal/mol; a = 8.363 Å, c = 7.697 Å
   Na (0.500, 0.000, 0.250): 4 Hg at 3.33 Å, 10 Na at 3.56–3.85 Å
   Na (0.641, 0.641, 0.000): 6 Hg at 3.13–3.26 Å, 9 Na at 3.34–3.93 Å
   Na (0.793, 0.207, 0.000): 6 Hg at 3.10–3.22 Å, 8 Na at 3.56–3.93 Å
   Hg (0.874, 0.874, 0.191): 2 Hg at 2.94–2.97 Å, 8 Na at 3.10–3.33 Å

Polymorphs of Na3Hg (±7 meV/atom)

1) Fm-3m, 109.3 Å³ per formula unit, relative energy 6 meV/atom
   Na: 8 Na at 3.29 Å
   Na: 10 Na at 3.29–3.79 Å, 4 Hg at 3.29 Å
   Hg: 8 Na at 3.29 Å
2) I4/mmm, 110.2 Å³ per formula unit, relative energy 7 meV/atom
   Na: 4 Hg at 3.34 Å, 8 Na at 3.34–3.51 Å
   Na: 8 Na at 3.34 Å, 4 Hg at 3.51 Å
   Hg: 12 Na at 3.34–3.51 Å
3) P6_3/mmc, 111.7 Å³ per formula unit, relative energy 0 meV/atom
   Na: 8 Na at 3.27–3.62 Å, 4 Hg at 3.31–3.44 Å
   Hg: 12 Na at 3.31–3.44 Å